# Crystal structures (calculated, machine-learned potential, ±0.7 kcal/mol per atom)

Sr2ZnReO6
Space group P2_1/c (No. 14), 20 atoms in the conventional cell
Cell: a = 5.583 Å, b = 5.537 Å, c = 9.691 Å, β = 124.89 °
Sr ×4 at 0.7456 0.4804 0.7477; neighbours 12 O at 2.52–3.19 Å
Zn ×2 at 0.5000 0.5000 0.0000; neighbours 6 O at 2.04–2.12 Å
Re ×2 at 0.0000 0.5000 0.5000; neighbours 6 O at 1.86–1.94 Å
O ×4 at 0.7721 0.7631 0.4765; neighbours 1 Re at 1.86 Å, 1 Zn at 2.12 Å, 4 Sr at 2.57–3.13 Å
O ×4 at 0.2988 0.7851 0.0281; neighbours 1 Re at 1.94 Å, 1 Zn at 2.04 Å, 4 Sr at 2.52–3.19 Å
O ×4 at 0.8096 0.0032 0.7586; neighbours 1 Re at 1.94 Å, 1 Zn at 2.08 Å, 4 Sr at 2.52–3.07 Å
Volume 122.9 Å³ per formula unit, formation energy -558 kcal/mol

---

Co2Mn3NbP6O24
Space group P1 (No. 1), 36 atoms in the conventional cell
Cell: a = 8.289 Å, b = 8.394 Å, c = 8.515 Å, α = 118.38 °, β = 91.30 °, γ = 118.67 °
Mn ×1 at 0.6372 0.7116 0.3561; neighbours 6 O at 1.86–2.24 Å
Mn ×1 at 0.8514 0.2850 0.1438; neighbours 6 O at 1.87–2.20 Å
Mn ×1 at 0.3608 0.2885 0.6422; neighbours 6 O at 1.87–2.24 Å
Nb ×1 at 0.1432 0.7115 0.8578; neighbours 6 O at 1.87–2.05 Å
Co ×1 at 0.0014 0.0084 0.0040; neighbours 6 O at 2.02–2.30 Å
Co ×1 at 0.4983 0.0025 0.5028; neighbours 6 O at 2.05–2.23 Å
P ×1 at 0.2510 0.5004 0.4521; neighbours 4 O at 1.50–1.57 Å
P ×1 at 0.9581 0.1971 0.7451; neighbours 4 O at 1.50–1.58 Å
P ×1 at 0.5608 0.7980 0.0503; neighbours 4 O at 1.48–1.57 Å
P ×1 at 0.4550 0.2107 0.9552; neighbours 4 O at 1.49–1.58 Å
P ×1 at 0.0372 0.7824 0.2502; neighbours 4 O at 1.51–1.59 Å
P ×1 at 0.7430 0.4987 0.5423; neighbours 4 O at 1.49–1.58 Å
O ×1 at 0.1143 0.1783 0.6694; neighbours 1 P at 1.50 Å, 1 Mn at 1.87 Å
O ×1 at 0.5242 0.5884 0.8949; neighbours 1 P at 1.48 Å, 1 Mn at 2.06 Å
O ×1 at 0.3135 0.3797 0.4927; neighbours 1 P at 1.50 Å, 1 Mn at 1.88 Å
O ×1 at 0.0886 0.3321 0.2616; neighbours 1 P at 1.53 Å, 1 Mn at 1.95 Å, 1 Co at 2.26 Å
O ×1 at 0.1858 0.6138 0.6183; neighbours 1 P at 1.57 Å, 1 Nb at 1.92 Å
O ×1 at 0.4129 0.6900 0.4471; neighbours 1 P at 1.53 Å, 1 Mn at 1.99 Å, 1 Co at 2.15 Å
O ×1 at 0.9507 0.1606 0.9036; neighbours 1 P at 1.52 Å, 1 Co at 2.02 Å, 1 Mn at 2.20 Å
O ×1 at 0.7603 0.0549 0.5977; neighbours 1 P at 1.51 Å, 1 Co at 2.06 Å, 1 Mn at 2.24 Å
O ×1 at 0.6088 0.1737 0.9948; neighbours 1 P at 1.52 Å, 1 Mn at 1.87 Å
O ×1 at 0.5591 0.8270 0.2427; neighbours 1 P at 1.54 Å, 1 Mn at 1.94 Å, 1 Co at 2.23 Å
O ×1 at 0.2509 0.0196 0.9279; neighbours 1 P at 1.58 Å, 1 Nb at 2.03 Å, 1 Co at 2.15 Å
O ×1 at 0.9831 0.5524 0.1657; neighbours 1 P at 1.51 Å, 1 Mn at 1.87 Å
O ×1 at 0.0209 0.4390 0.8253; neighbours 1 P at 1.58 Å, 1 Nb at 1.87 Å
O ×1 at 0.7550 0.9869 0.0748; neighbours 1 P at 1.54 Å, 1 Mn at 1.98 Å, 1 Co at 2.09 Å
O ×1 at 0.4403 0.1755 0.7588; neighbours 1 P at 1.55 Å, 1 Mn at 1.95 Å, 1 Co at 2.19 Å
O ×1 at 0.3924 0.8199 0.0002; neighbours 1 P at 1.57 Å, 1 Nb at 1.90 Å
O ×1 at 0.2363 0.9441 0.4017; neighbours 1 P at 1.52 Å, 1 Co at 2.05 Å, 1 Mn at 2.24 Å
O ×1 at 0.0593 0.8286 0.0885; neighbours 1 P at 1.59 Å, 1 Nb at 2.05 Å, 1 Co at 2.18 Å
O ×1 at 0.5803 0.3178 0.5592; neighbours 1 P at 1.55 Å, 1 Mn at 1.91 Å, 1 Co at 2.18 Å
O ×1 at 0.8182 0.3925 0.3989; neighbours 1 P at 1.49 Å, 1 Mn at 2.00 Å
O ×1 at 0.9025 0.6725 0.7435; neighbours 1 P at 1.58 Å, 1 Nb at 2.00 Å, 1 Co at 2.30 Å
O ×1 at 0.6847 0.6283 0.5099; neighbours 1 P at 1.51 Å, 1 Mn at 1.86 Å
O ×1 at 0.4800 0.4153 0.1083; neighbours 1 P at 1.49 Å, 1 Mn at 2.03 Å
O ×1 at 0.8806 0.8146 0.3133; neighbours 1 P at 1.51 Å, 1 Mn at 1.90 Å
Volume 432.6 Å³ per formula unit, formation energy -1929 kcal/mol